# TbNi polymorphs (computed, ±1.3 kJ/mol)

1) Cmcm, 39.9 Å³ per formula unit, relative energy 0.1 kJ/mol; a = 3.691 Å, b = 10.255 Å, c = 4.212 Å
   Tb: 7 Ni at 2.86–2.95 Å, 10 Tb at 3.56–4.21 Å
   Ni: 2 Ni at 2.58 Å, 7 Tb at 2.86–2.95 Å
2) Pnma, 39.9 Å³ per formula unit, relative energy 0.0 kJ/mol; a = 20.900 Å, b = 4.205 Å, c = 5.445 Å
   Tb: 7 Ni at 2.85–2.95 Å, 10 Tb at 3.55–4.21 Å
   Ni: 2 Ni at 2.57 Å, 7 Tb at 2.85–2.95 Å
3) P2_1/m, 39.9 Å³ per formula unit, relative energy 0.0 kJ/mol; a = 5.442 Å, b = 4.201 Å, c = 21.085 Å, β = 96.8 °
   Tb: 7 Ni at 2.86–2.94 Å, 10 Tb at 3.55–4.20 Å
   Ni: 2 Ni at 2.57 Å, 7 Tb at 2.86–2.94 Å